## Crystal structure (computed, from a machine-learned potential, ±3 kJ/mol per atom)

### Ba2MgDyNbO6
Space group Immm (No. 71), 22 atoms in the conventional cell
Cell: a = 5.920 Å, b = 6.165 Å, c = 9.178 Å
Ba ×4 at 0.0000 0.5000 0.6895
Dy ×2 at 0.5000 0.5000 0.0000
Mg ×2 at 0.5000 0.0000 0.5000
Nb ×2 at 0.0000 0.0000 0.0000
O ×8 at 0.7278 0.2384 0.5000
O ×4 at 0.5000 0.5000 0.7366
Volume 167.5 Å³ per formula unit, formation energy -2919 kJ/mol